# Relaxed crystal structure (calculated, machine-learned potential, ±3 kJ/mol per atom)

Li3CoMnO5
Space group P-1 (No. 2), 20 atoms in the conventional cell
Cell: a = 4.871 Å, b = 5.698 Å, c = 6.353 Å, α = 104.10 °, β = 97.37 °, γ = 106.52 °
Li ×2 at 0.8117 0.5977 0.1053
Li ×2 at 0.6087 0.2029 0.6956
Li ×1 at 0.0000 0.0000 0.5000
Li ×1 at 0.0000 0.5000 0.5000
Mn ×2 at 0.5990 0.6988 0.6988
Co ×2 at 0.1998 0.8992 0.8988
O ×2 at 0.8971 0.5767 0.8027
O ×2 at 0.6851 0.1523 0.3777
O ×2 at 0.1020 0.9696 0.1903
O ×2 at 0.3255 0.3633 0.5921
O ×2 at 0.5006 0.7671 0.9849
Volume 80.1 Å³ per formula unit, formation energy -1947 kJ/mol

---

# Relaxed crystal structures (±1.5 kcal/mol per atom)

### MnPd3Ge2
Space group Pnma (No. 62), 24 atoms in the conventional cell
Cell: a = 6.870 Å, b = 3.139 Å, c = 16.352 Å
Mn ×4 at 0.5134 0.2500 0.7099; neighbours 5 Ge at 2.69–3.05 Å, 6 Pd at 2.74–2.81 Å, 4 Mn at 3.14–3.68 Å
Ge ×4 at 0.7456 0.2500 0.5509; neighbours 8 Pd at 2.47–2.66 Å, 1 Mn at 3.05 Å
Ge ×4 at 0.6996 0.7500 0.8178; neighbours 5 Pd at 2.53–2.57 Å, 4 Mn at 2.69–2.70 Å
Pd ×4 at 0.9629 0.7500 0.9259; neighbours 4 Ge at 2.50–2.53 Å, 2 Mn at 2.74 Å, 7 Pd at 2.93–3.14 Å
Pd ×4 at 0.8301 0.7500 0.6703; neighbours 4 Ge at 2.55–2.57 Å, 4 Mn at 2.76–2.81 Å, 5 Pd at 2.97–3.14 Å
Pd ×4 at 0.6032 0.2500 0.9358; neighbours 5 Ge at 2.47–2.66 Å, 8 Pd at 2.93–3.14 Å
Volume 88.2 Å³ per formula unit, formation energy -73 kcal/mol

---

### UH6C2S2O8
Space group P2_1/c (No. 14), 152 atoms in the conventional cell
Cell: a = 13.065 Å, b = 10.171 Å, c = 15.128 Å, β = 113.40 °
U ×4 at 0.4247 0.7767 0.6984; neighbours 7 O at 1.76–2.43 Å
U ×4 at 0.0673 0.4451 0.7813; neighbours 7 O at 1.76–2.42 Å
H ×4 at 0.8283 0.6158 0.8380; neighbours 1 C at 1.09 Å
H ×4 at 0.8556 0.6266 0.9639; neighbours 1 C at 1.09 Å
H ×4 at 0.8066 0.7680 0.8886; neighbours 1 C at 1.09 Å
H ×4 at 0.6679 0.6229 0.6480; neighbours 1 C at 1.09 Å
H ×4 at 0.6785 0.4794 0.5833; neighbours 1 C at 1.09 Å
H ×4 at 0.6391 0.6340 0.5219; neighbours 1 C at 1.09 Å
H ×4 at 0.1163 0.7924 0.4995; neighbours 1 C at 1.09 Å
H ×4 at 0.0113 0.6783 0.4998; neighbours 1 C at 1.09 Å
H ×4 at 0.1511 0.6234 0.5334; neighbours 1 C at 1.09 Å
H ×4 at 0.4584 0.6294 0.9471; neighbours 1 C at 1.09 Å
H ×4 at 0.3592 0.5279 0.9708; neighbours 1 C at 1.09 Å
H ×4 at 0.3122 0.6651 0.8903; neighbours 1 C at 1.09 Å
C ×4 at 0.8039 0.6613 0.8919; neighbours 3 H at 1.09 Å, 1 S at 1.75 Å
C ×4 at 0.6885 0.5856 0.5896; neighbours 3 H at 1.09 Å, 1 S at 1.75 Å
C ×4 at 0.0987 0.7063 0.5339; neighbours 3 H at 1.09 Å, 1 S at 1.74 Å
C ×4 at 0.3747 0.5881 0.9180; neighbours 3 H at 1.09 Å, 1 S at 1.75 Å
S ×4 at 0.6663 0.6162 0.8686; neighbours 3 O at 1.43–1.48 Å, 1 C at 1.75 Å
S ×4 at 0.8286 0.6203 0.6151; neighbours 3 O at 1.43–1.48 Å, 1 C at 1.75 Å
S ×4 at 0.1246 0.7455 0.6528; neighbours 3 O at 1.46 Å, 1 C at 1.74 Å
S ×4 at 0.3638 0.4873 0.8213; neighbours 3 O at 1.46 Å, 1 C at 1.75 Å
O ×4 at 0.3762 0.7002 0.5844; neighbours 1 U at 1.76 Å
O ×4 at 0.4682 0.8564 0.8105; neighbours 1 U at 1.76 Å
O ×4 at 0.0195 0.3409 0.6800; neighbours 1 U at 1.76 Å
O ×4 at 0.1188 0.5458 0.8850; neighbours 1 U at 1.77 Å
O ×4 at 0.6318 0.6733 0.9390; neighbours 1 S at 1.43 Å
O ×4 at 0.6675 0.4711 0.8738; neighbours 1 S at 1.48 Å, 1 U at 2.35 Å
O ×4 at 0.5994 0.6597 0.7689; neighbours 1 S at 1.48 Å, 1 U at 2.41 Å
O ×4 at 0.8565 0.5717 0.5385; neighbours 1 S at 1.43 Å
O ×4 at 0.8401 0.7647 0.6249; neighbours 1 S at 1.48 Å, 1 U at 2.34 Å
O ×4 at 0.8928 0.5584 0.7096; neighbours 1 S at 1.48 Å, 1 U at 2.40 Å
O ×4 at 0.0934 0.6319 0.6951; neighbours 1 S at 1.46 Å, 1 U at 2.40 Å
O ×4 at 0.2425 0.7770 0.7041; neighbours 1 S at 1.46 Å, 1 U at 2.42 Å
O ×4 at 0.0556 0.8600 0.6499; neighbours 1 S at 1.46 Å, 1 U at 2.40 Å
O ×4 at 0.2511 0.4336 0.7789; neighbours 1 S at 1.46 Å, 1 U at 2.42 Å
O ×4 at 0.3880 0.5669 0.7517; neighbours 1 S at 1.46 Å, 1 U at 2.40 Å
O ×4 at 0.4465 0.3823 0.8586; neighbours 1 S at 1.46 Å, 1 U at 2.43 Å
Volume 230.6 Å³ per formula unit, formation energy -584 kcal/mol

---

### Li6Mn3P4O16
Space group P1 (No. 1), 87 atoms in the conventional cell
Cell: a = 8.261 Å, b = 8.921 Å, c = 12.945 Å, α = 85.35 °, β = 89.84 °, γ = 88.63 °
Li: neighbours 3 to 5 O at 1.83–2.48 Å
Mn: neighbours 5 to 6 O at 2.03–2.38 Å
P: neighbours 4 O at 1.50–1.57 Å
O: neighbours 1 P at 1.50–1.57 Å, 0 to 4 Li at 1.83–2.48 Å, 0 to 2 Mn at 2.03–2.38 Å
Volume 316.9 Å³ per formula unit, formation energy -1702 kcal/mol

---

### LiCr2P3O12
Space group P-1 (No. 2), 36 atoms in the conventional cell
Cell: a = 8.138 Å, b = 8.214 Å, c = 8.473 Å, α = 90.60 °, β = 118.26 °, γ = 119.54 °
Li ×2 at 0.3553 0.8280 0.5643; neighbours 5 O at 1.91–2.22 Å
Cr ×2 at 0.2048 0.8603 0.0740; neighbours 6 O at 1.81–1.97 Å
Cr ×2 at 0.2053 0.3533 0.5701; neighbours 6 O at 1.84–1.94 Å
P ×2 at 0.7156 0.7402 0.7538; neighbours 4 O at 1.51–1.55 Å
P ×2 at 0.2808 0.0256 0.7465; neighbours 4 O at 1.52–1.54 Å
P ×2 at 0.0055 0.5375 0.2534; neighbours 4 O at 1.49–1.55 Å
O ×2 at 0.8126 0.5182 0.2644; neighbours 1 P at 1.55 Å, 1 Cr at 1.85 Å
O ×2 at 0.0978 0.6215 0.9176; neighbours 1 P at 1.49 Å, 1 Cr at 1.88 Å
O ×2 at 0.7857 0.8304 0.3083; neighbours 1 P at 1.52 Å, 1 Cr at 1.85 Å
O ×2 at 0.3522 0.1146 0.2547; neighbours 1 P at 1.53 Å, 1 Li at 1.91 Å, 1 Cr at 1.97 Å
O ×2 at 0.1802 0.5383 0.4390; neighbours 1 P at 1.54 Å, 1 Cr at 1.93 Å, 1 Li at 2.00 Å
O ×2 at 0.1500 0.7470 0.2520; neighbours 1 P at 1.54 Å, 1 Cr at 1.90 Å, 1 Li at 2.22 Å
O ×2 at 0.5064 0.0977 0.7708; neighbours 1 P at 1.53 Å, 1 Cr at 1.91 Å, 1 Li at 2.16 Å
O ×2 at 0.9255 0.8131 0.9553; neighbours 1 P at 1.55 Å, 1 Cr at 1.81 Å
O ×2 at 0.1212 0.8265 0.5878; neighbours 1 P at 1.54 Å, 1 Cr at 1.94 Å, 1 Li at 2.00 Å
O ×2 at 0.5313 0.5325 0.7156; neighbours 1 P at 1.51 Å, 1 Cr at 1.93 Å
O ×2 at 0.2918 0.0047 0.9295; neighbours 1 P at 1.53 Å, 1 Cr at 1.85 Å
O ×2 at 0.7909 0.7591 0.6160; neighbours 1 P at 1.53 Å, 1 Cr at 1.84 Å
Volume 205.7 Å³ per formula unit, formation energy -957 kcal/mol

---

### NaMn2O4
Space group Cc (No. 9), 84 atoms in the conventional cell
Cell: a = 11.663 Å, b = 5.695 Å, c = 15.576 Å, β = 109.49 °
Na ×4 at 0.1235 0.6271 0.1627; neighbours 6 O at 2.31–2.60 Å
Na ×4 at 0.1236 0.1208 0.1647; neighbours 6 O at 2.32–2.58 Å
Na ×4 at 0.6320 0.8729 0.3560; neighbours 6 O at 2.21–2.56 Å
Mn ×4 at 0.3765 0.8733 0.5020; neighbours 6 O at 1.92–2.21 Å
Mn ×4 at 0.3838 0.3765 0.5031; neighbours 6 O at 1.90–2.24 Å
Mn ×4 at 0.3671 0.8745 0.1681; neighbours 6 O at 1.86–1.94 Å
Mn ×4 at 0.3708 0.3746 0.1688; neighbours 6 O at 1.91–2.18 Å
Mn ×4 at 0.8793 0.8780 0.8344; neighbours 6 O at 1.86–1.98 Å, 1 Mn at 2.82 Å
Mn ×4 at 0.8794 0.3727 0.8346; neighbours 6 O at 1.85–1.98 Å, 1 Mn at 2.82 Å
O ×4 at 0.7965 0.8778 0.9212; neighbours 3 Mn at 1.91–1.94 Å, 1 Na at 2.33 Å
O ×4 at 0.7981 0.3722 0.9231; neighbours 3 Mn at 1.92–1.93 Å, 1 Na at 2.33 Å
O ×4 at 0.4630 0.8760 0.0875; neighbours 3 Mn at 1.94–1.98 Å, 2 Na at 2.34–2.36 Å
O ×4 at 0.4711 0.3728 0.0768; neighbours 3 Mn at 1.90–2.13 Å, 2 Na at 2.31–2.33 Å
O ×4 at 0.4702 0.1248 0.8999; neighbours 3 Mn at 1.87–2.21 Å, 1 Na at 2.21 Å
O ×4 at 0.4731 0.6257 0.8982; neighbours 3 Mn at 1.85–2.21 Å
O ×4 at 0.2775 0.6275 0.0995; neighbours 3 Mn at 1.86–2.24 Å, 1 Na at 2.32 Å
O ×4 at 0.2768 0.1215 0.1002; neighbours 3 Mn at 1.86–2.21 Å, 1 Na at 2.32 Å
O ×4 at 0.7824 0.6258 0.7561; neighbours 3 Mn at 1.94–1.98 Å, 2 Na at 2.38 Å
O ×4 at 0.7746 0.1253 0.7670; neighbours 3 Mn at 1.93–2.18 Å, 3 Na at 2.42–2.50 Å
O ×4 at 0.4631 0.6293 0.2451; neighbours 3 Mn at 1.94–1.96 Å, 2 Na at 2.55–2.58 Å
O ×4 at 0.4629 0.1198 0.2452; neighbours 3 Mn at 1.94–1.95 Å, 2 Na at 2.56–2.60 Å
Volume 81.3 Å³ per formula unit, formation energy -319 kcal/mol

---

### FeB6C4O4
Space group Pbca (No. 61), 120 atoms in the conventional cell
Cell: a = 9.146 Å, b = 13.035 Å, c = 15.928 Å
Fe ×8 at 0.2273 0.6720 0.9893; neighbours 4 C at 1.81–1.83 Å, 2 B at 1.93–2.21 Å
B ×8 at 0.2207 0.5873 0.7976; neighbours 4 B at 1.54–1.77 Å
B ×8 at 0.2897 0.6965 0.7523; neighbours 4 B at 1.58–1.93 Å
B ×8 at 0.1236 0.6691 0.7360; neighbours 3 B at 1.58–1.70 Å
B ×8 at 0.1884 0.5866 0.8927; neighbours 2 B at 1.54–1.69 Å, 1 Fe at 1.93 Å
B ×8 at 0.3363 0.6565 0.8660; neighbours 4 B at 1.62–1.93 Å, 1 Fe at 2.21 Å
B ×8 at 0.4524 0.6791 0.7919; neighbours 3 B at 1.62–1.63 Å
C ×8 at 0.3150 0.7791 0.0440; neighbours 1 O at 1.14 Å, 1 Fe at 1.83 Å
C ×8 at 0.0822 0.6410 0.0627; neighbours 1 O at 1.14 Å, 1 Fe at 1.81 Å
C ×8 at 0.1344 0.7684 0.9279; neighbours 1 O at 1.14 Å, 1 Fe at 1.81 Å
C ×8 at 0.3318 0.5653 0.0314; neighbours 1 O at 1.14 Å, 1 Fe at 1.82 Å
O ×8 at 0.3587 0.8524 0.0736; neighbours 1 C at 1.14 Å
O ×8 at 0.9919 0.6163 0.1074; neighbours 1 C at 1.14 Å
O ×8 at 0.0822 0.8310 0.8880; neighbours 1 C at 1.14 Å
O ×8 at 0.3882 0.4954 0.0591; neighbours 1 C at 1.14 Å
Volume 237.4 Å³ per formula unit, formation energy 6 kcal/mol